Polymorphs of BaCaO2 (computed, ±3 kJ/mol)

1) P4/mmm, 71.4 Å³ per formula unit, energy above the lowest 49.6 kJ/mol; a = 3.699 Å, c = 5.218 Å
   Ba (0.000, 0.000, 0.000): 6 O at 2.61 Å
   Ca (0.500, 0.500, 0.500): 6 O at 2.61 Å
   O (0.500, 0.500, 0.000): 2 Ca at 2.61 Å, 4 Ba at 2.62 Å
   O (0.000, 0.000, 0.500): 2 Ba at 2.61 Å, 4 Ca at 2.62 Å

2) Pnma, 69.7 Å³ per formula unit, energy above the lowest 0.0 kJ/mol; a = 6.239 Å, b = 3.690 Å, c = 12.108 Å
   Ba (0.589, 0.250, 0.142): 7 O at 2.72–2.92 Å
   Ca (0.913, 0.250, 0.892): 5 O at 2.30–2.43 Å
   O (0.218, 0.250, 0.017): 3 Ca at 2.30–2.43 Å, 3 Ba at 2.77–2.92 Å
   O (0.656, 0.250, 0.752): 2 Ca at 2.31–2.33 Å, 4 Ba at 2.72–2.78 Å